Isostructural Cs3TO3, T = Sc, Y and La, C2/m (No. 12) (computed, machine-learned potential, ±0.7 kcal/mol per atom)

compound,a (Å),b (Å),c (Å),β (°),volume per formula unit (Å³),T–O distance (Å),formation energy (kcal/mol)
Cs3ScO3,7.721,12.269,7.370,102.8,170.2,1.96,-366
Cs3YO3,7.879,12.582,7.560,100.7,184.1,2.11,-351
Cs3LaO3,8.047,12.820,7.683,98.8,195.8,2.23,-332

* * *

Isostructural Cs3GaX6, X = F, Cl and I, Fm-3m (No. 225) (±3 kJ/mol per atom)

compound,a (Å),X–Ga distance (Å),formation energy (kJ/mol)
Cs3GaF6,9.316,1.89,-2957
Cs3GaCl6,11.020,2.35,-1876
Cs3GaI6,12.463,2.75,-1158

* * *

Isostructural Q3GaF6, Q = K, Rb and Cs, Fm-3m (No. 225)

K3GaF6: a 8.644 Å; volume per formula unit 161.4 Å³; formation energy from the elements -2951 kJ/mol. Rb3GaF6: a 8.942 Å; volume per formula unit 178.7 Å³; formation energy from the elements -2945 kJ/mol. Cs3GaF6: a 9.316 Å; volume per formula unit 202.1 Å³; formation energy from the elements -2957 kJ/mol.

* * *

Isostructural J3GaO3, J = K, Rb and Cs, C2/m (No. 12)

{"compound": "K3GaO3", "a (Å)": "7.074", "b (Å)": "11.016", "c (Å)": "6.426", "β (°)": "101.8", "formation energy (kJ/mol)": "−1264"}
{"compound": "Rb3GaO3", "a (Å)": "7.365", "b (Å)": "11.381", "c (Å)": "6.736", "β (°)": "103.6", "formation energy (kJ/mol)": "−1234"}
{"compound": "Cs3GaO3", "a (Å)": "7.638", "b (Å)": "11.993", "c (Å)": "7.171", "β (°)": "105.5", "formation energy (kJ/mol)": "−1232"}